# Relaxed crystal structures (computed, from a machine-learned potential, ±5 kJ/mol per atom)

### Pd2BiSb
Space group P-6m2 (No. 187), 4 atoms in the conventional cell
Cell: a = 4.119 Å, c = 5.670 Å
Bi ×1 at 0.3333 0.6667 0.0000
Sb ×1 at 0.0000 0.0000 0.5000
Pd ×2 at 0.6667 0.3333 0.2576
Volume 83.3 Å³ per formula unit, formation energy -154 kJ/mol

### ScPdBi
Space group F-43m (No. 216), 12 atoms in the conventional cell
Cell: a = 6.399 Å
Sc ×4 at 0.7500 0.2500 0.2500
Bi ×4 at 0.7500 0.7500 0.2500
Pd ×4 at 0.0000 0.0000 0.0000
Volume 65.5 Å³ per formula unit, formation energy -265 kJ/mol
Same arrangement of atoms: FePtSb, HfNiSb, MoCuZn, TaRhSn